# Crystal structures of Eu2Zr2O7 (computed, ±7 meV/atom)

A) Pmma, 143.1 Å³ per formula unit, energy above the lowest 183 meV/atom; a = 7.444 Å, b = 3.603 Å, c = 10.669 Å
   Eu: 6 O at 2.21–2.32 Å
   Zr: 8 O at 2.14–2.51 Å
   O: 0 to 3 Eu at 2.21–2.32 Å, 1 to 4 Zr at 2.14–2.51 Å
B) Fd-3m, 146.6 Å³ per formula unit, energy above the lowest 0 meV/atom; a = 10.545 Å
   Eu: 8 O at 2.28–2.53 Å
   Zr: 6 O at 2.08 Å
   O: 0 to 2 Zr at 2.08 Å, 2 to 4 Eu at 2.28–2.53 Å

# Average Li voltages between lowest structures, 0 K (±0.14 V)

| composition without Li | step | Li per unit of it | voltage against Li metal (V) |
| --- | --- | --- | --- |
| FeF6 | Li2FeF6 to Li3FeF6 | 2 to 3 | 6.85 |
| K2CoF6 | K2CoF6 to K2LiCoF6 | 0 to 1 | 6.13 |

# Reactions of RbF with fluorides of the lanthanides (±0.04 eV)

- La: reaction LaF3 + RbF → RbLaF4, reaction energy per formula unit formed -0.24 eV
- Ce: reaction CeF3 + RbF → RbCeF4, reaction energy per formula unit formed -0.28 eV
- Pr: reaction PrF3 + RbF → RbPrF4, reaction energy per formula unit formed -0.27 eV
- Nd: reaction NdF3 + RbF → RbNdF4, reaction energy per formula unit formed -0.29 eV

# Reactions of KF with fluorides of group 9 (±7 kJ/mol)

element  reaction               reaction energy per formula unit formed (kJ/mol)  change in volume (%)
Co       CoF3 + 3 KF -> K3CoF6  -113                                              -1.9
Rh       RhF3 + 3 KF -> K3RhF6  -110                                              7.7
Ir       IrF3 + 3 KF -> K3IrF6  -99                                               9.0

# Reactions of CsF with fluorides of the 3d metals (±1.7 kcal/mol)

| element | reaction | reaction energy per formula unit formed (kcal/mol) |
| --- | --- | --- |
| Sc | ScF3 + 3 CsF ⟶ Cs3ScF6 | -29 |
| Fe | FeF3 + 3 CsF ⟶ Cs3FeF6 | -33 |
| Co | CoF3 + 3 CsF ⟶ Cs3CoF6 | -37 |

# Reactions of LiF with fluorides of group 14 (±6 kJ/mol)

element: Si, Ge, Sn
reaction: SiF4 + 2 LiF = Li2SiF6, GeF4 + 2 LiF = Li2GeF6, SnF4 + 2 LiF = Li2SnF6
energy per formula unit of product (kJ/mol): −79, −125, −109
change in volume (%): −20.8, −18.0, −1.2